## Crystal structures (calculated, ±3 kJ/mol per atom)

### Mo3Te2Se2S2
Space group P3m1 (No. 156), 9 atoms in the conventional cell
Cell: a = 3.305 Å, c = 29.388 Å
Te ×1 at 0.6667 0.3333 0.4086; neighbours 3 Mo at 2.68 Å, 6 Te at 3.30 Å
Te ×1 at 0.6667 0.3333 0.2803; neighbours 3 Mo at 2.68 Å, 6 Te at 3.30 Å
Mo ×1 at 0.6667 0.3333 0.1204; neighbours 6 S at 2.44 Å
Mo ×1 at 0.6667 0.3333 0.5761; neighbours 6 Se at 2.53 Å
Mo ×1 at 0.0000 0.0000 0.3444; neighbours 6 Te at 2.68 Å, 6 Mo at 3.30 Å
Se ×1 at 0.0000 0.0000 0.5197; neighbours 3 Mo at 2.53 Å
Se ×1 at 0.0000 0.0000 0.6324; neighbours 3 Mo at 2.53 Å
S ×1 at 0.0000 0.0000 0.0689; neighbours 3 Mo at 2.44 Å
S ×1 at 0.0000 0.0000 0.1720; neighbours 3 Mo at 2.44 Å
Volume 278.0 Å³ per formula unit, formation energy -526 kJ/mol

---

### HoCrTeO6
Space group P-31c (No. 163), 18 atoms in the conventional cell
Cell: a = 5.099 Å, c = 9.643 Å
Ho ×2 at 0.0000 0.0000 0.5000; neighbours 6 O at 2.28 Å
Cr ×2 at 0.3333 0.6667 0.2500; neighbours 6 O at 1.98 Å
Te ×2 at 0.3333 0.6667 0.7500; neighbours 6 O at 1.92 Å
O ×12 at 0.6436 0.6340 0.3601; neighbours 1 Te at 1.92 Å, 1 Cr at 1.98 Å, 1 Ho at 2.28 Å
Volume 108.6 Å³ per formula unit, formation energy -2077 kJ/mol
Same arrangement of atoms: ErCrTeO6, LiCaCoF6, LiCaAlF6, TmCrTeO6